# Sr2LaCl7 polymorphs (computed, from a machine-learned potential, ±6 kJ/mol)

1) P2_1/m, 314.3 Å³ per formula unit, relative energy 40.0 kJ/mol; a = 7.743 Å, b = 10.361 Å, c = 8.450 Å, β = 112.0 °
   Sr: 7 Cl at 2.90–2.96 Å
   La: 7 Cl at 2.81–2.89 Å
   Cl: 1 La at 2.81–2.89 Å, 2 Sr at 2.90–2.96 Å

2) Pnma, 309.3 Å³ per formula unit, relative energy 84.8 kJ/mol; a = 10.523 Å, b = 9.124 Å, c = 12.885 Å
   Sr: 7 Cl at 2.83–3.15 Å
   La: 6 Cl at 2.70–2.79 Å
   Cl: 0 to 1 La at 2.70–2.79 Å, 1 to 3 Sr at 2.83–3.15 Å

3) P2_1/c, 262.6 Å³ per formula unit, relative energy 15.5 kJ/mol; a = 6.744 Å, b = 15.133 Å, c = 10.295 Å, β = 90.8 °
   Sr: 9 Cl at 2.99–3.27 Å
   La: 7 Cl at 2.76–2.89 Å
   Cl: 1 La at 2.76–2.89 Å, 2 to 3 Sr at 2.99–3.27 Å

4) P2_12_12_1, 266.4 Å³ per formula unit, relative energy 0.0 kJ/mol; a = 6.469 Å, b = 10.049 Å, c = 16.395 Å
   Sr: 8 Cl at 2.84–3.45 Å
   La: 7 Cl at 2.78–2.95 Å
   Cl: 1 La at 2.78–2.95 Å, 2 to 3 Sr at 2.84–3.45 Å

---

# Median bond lengths in relaxed crystals

bond,neighbours,"average length, median (Å)","average length, middle 80% (Å)",crystals,example
La–Cl,6,2.74,2.73–2.79,27,Cs2CuLaCl6
La–Cl,7,2.85,2.83–2.91,16,CoLa6Cl11
La–Cl,8,2.92,2.88–2.95,22,SrLaCl5
La–Cl,9,2.94,2.92–2.97,7,Sr9La5Cl33